Crystal structures (computed, ±0.03 eV/atom)

Li9Cr7V12O48
Space group P1 (No. 1), 76 atoms in the conventional cell
Cell: a = 4.947 Å, b = 10.004 Å, c = 16.809 Å, α = 89.85 °, β = 89.43 °, γ = 89.49 °
Li: neighbours 5 to 6 O at 1.96–2.41 Å
V: neighbours 4 to 5 O at 1.61–2.71 Å
Cr: neighbours 6 O at 1.76–2.04 Å
O: neighbours 1 to 2 V at 1.61–2.71 Å, 0 to 2 Cr at 1.76–2.04 Å, 0 to 2 Li at 1.96–2.41 Å
Volume 831.8 Å³ per formula unit, formation energy -2.272 eV/atom

CsBa2Br5
Space group P2_1/c (No. 14), 32 atoms in the conventional cell
Cell: a = 9.891 Å, b = 8.597 Å, c = 13.682 Å, β = 90.20 °
Cs ×4 at 0.4900 0.4416 0.1667; neighbours 9 Br at 3.51–4.06 Å
Ba ×4 at 0.0008 0.4689 0.1766; neighbours 8 Br at 3.25–3.37 Å
Ba ×4 at 0.2493 0.9282 0.0084; neighbours 8 Br at 3.17–4.24 Å
Br ×4 at 0.2165 0.5454 0.0019; neighbours 3 Ba at 3.25–3.31 Å, 2 Cs at 3.63–3.72 Å
Br ×4 at 0.7728 0.1910 0.2202; neighbours 4 Ba at 3.26–4.24 Å, 2 Cs at 3.60–3.71 Å
Br ×4 at 0.0408 0.3348 0.4027; neighbours 4 Ba at 3.22–3.35 Å
Br ×4 at 0.2140 0.1640 0.1884; neighbours 3 Ba at 3.21–3.37 Å, 2 Cs at 3.64–4.01 Å
Br ×4 at 0.4595 0.3212 0.4206; neighbours 2 Ba at 3.17–3.23 Å, 3 Cs at 3.51–4.06 Å
Volume 290.9 Å³ per formula unit, formation energy -2.466 eV/atom

NaTa2Nb2Si3P3O24
Space group P1 (No. 1), 105 atoms in the conventional cell
Cell: a = 8.715 Å, b = 8.724 Å, c = 22.215 Å, α = 89.70 °, β = 89.83 °, γ = 60.05 °
Na: neighbours 6 O at 2.40–2.66 Å
Ta: neighbours 6 O at 1.88–2.06 Å
Nb: neighbours 6 O at 1.85–2.09 Å
Si: neighbours 4 O at 1.59–1.64 Å
P: neighbours 4 O at 1.50–1.55 Å
O: neighbours 0 to 1 P at 1.50–1.55 Å, 0 to 1 Ta at 1.88–2.06 Å, 0 to 1 Si at 1.59–1.64 Å, 0 to 1 Nb at 1.85–2.09 Å, 0 to 1 Na at 2.40–2.66 Å
Volume 487.8 Å³ per formula unit, formation energy -2.872 eV/atom

---

Crystal structure (±0.7 kcal/mol per atom)

Cr3P2O8
Space group P2_1/c (No. 14), 26 atoms in the conventional cell
Cell: a = 4.946 Å, b = 9.465 Å, c = 8.040 Å, β = 126.58 °
Cr ×4 at 0.7996 0.3772 0.8476
Cr ×2 at 0.0000 0.0000 0.0000
P ×4 at 0.3425 0.1819 0.8477
O ×4 at 0.6866 0.1758 0.8825
O ×4 at 0.3836 0.1167 0.0384
O ×4 at 0.0954 0.0851 0.6612
O ×4 at 0.2207 0.3322 0.8150
Volume 151.1 Å³ per formula unit, formation energy -699 kcal/mol